## Relaxed crystal structures (computed, from a machine-learned potential, ±0.07 eV/atom)

### Zr6Fe16Si7
Space group Fm-3m (No. 225), 116 atoms in the conventional cell
Cell: a = 11.457 Å
Zr ×24 at 0.0000 0.0000 0.2053; neighbours 8 Fe at 2.79–2.87 Å, 5 Si at 2.91–3.38 Å, 4 Zr at 3.33 Å
Fe ×32 at 0.6212 0.6212 0.3788; neighbours 4 Si at 2.40–2.51 Å, 6 Fe at 2.49–2.78 Å, 3 Zr at 2.79 Å
Fe ×32 at 0.8243 0.8243 0.1757; neighbours 3 Si at 2.35 Å, 6 Fe at 2.41–2.49 Å, 3 Zr at 2.87 Å
Si ×4 at 0.0000 0.5000 0.0000; neighbours 8 Fe at 2.40 Å, 6 Zr at 3.38 Å
Si ×24 at 0.2500 0.2500 0.5000; neighbours 8 Fe at 2.35–2.51 Å, 4 Zr at 2.91 Å
Volume 376.0 Å³ per formula unit, formation energy -0.474 eV/atom

### Li5Fe6B6O18
Space group P1 (No. 1), 35 atoms in the conventional cell
Cell: a = 6.131 Å, b = 8.058 Å, c = 8.426 Å, α = 116.87 °, β = 108.37 °, γ = 93.05 °
Li ×1 at 0.2425 0.7829 0.4870; neighbours 4 O at 1.90–1.98 Å
Li ×1 at 0.3943 0.5207 0.7972; neighbours 4 O at 1.93–2.00 Å
Li ×1 at 0.8971 0.5172 0.7944; neighbours 4 O at 1.92–2.00 Å
Li ×1 at 0.6168 0.1876 0.2222; neighbours 4 O at 1.93–2.04 Å
Li ×1 at 0.1090 0.1969 0.2228; neighbours 4 O at 1.92–1.98 Å
Fe ×1 at 0.1935 0.8823 0.8587; neighbours 5 O at 1.97–2.24 Å
Fe ×1 at 0.6937 0.8608 0.8379; neighbours 5 O at 1.96–2.19 Å
Fe ×1 at 0.9817 0.1216 0.5211; neighbours 5 O at 1.98–2.19 Å
Fe ×1 at 0.4844 0.1285 0.5127; neighbours 5 O at 2.02–2.25 Å
Fe ×1 at 0.8204 0.4953 0.1345; neighbours 5 O at 1.85–2.02 Å
Fe ×1 at 0.3300 0.4995 0.1405; neighbours 5 O at 1.91–2.18 Å
B ×1 at 0.0778 0.8333 0.1665; neighbours 3 O at 1.36–1.39 Å
B ×1 at 0.5856 0.8342 0.1590; neighbours 3 O at 1.35–1.40 Å
B ×1 at 0.4237 0.1749 0.8352; neighbours 3 O at 1.37–1.40 Å
B ×1 at 0.9184 0.1800 0.8438; neighbours 3 O at 1.36–1.39 Å
B ×1 at 0.0010 0.4908 0.4967; neighbours 3 O at 1.37–1.40 Å
B ×1 at 0.4935 0.4908 0.4954; neighbours 3 O at 1.36–1.39 Å
O ×1 at 0.4249 0.5996 0.4112; neighbours 1 B at 1.36 Å, 1 Li at 1.90 Å, 1 Fe at 1.91 Å
O ×1 at 0.9513 0.5929 0.3977; neighbours 1 B at 1.40 Å, 1 Fe at 1.85 Å, 1 Li at 1.98 Å
O ×1 at 0.0430 0.6350 0.0801; neighbours 1 B at 1.39 Å, 1 Li at 2.00 Å, 2 Fe at 2.01–2.17 Å
O ×1 at 0.5706 0.6379 0.0816; neighbours 1 B at 1.40 Å, 1 Li at 2.00 Å, 2 Fe at 2.02–2.11 Å
O ×1 at 0.6073 0.5803 0.6937; neighbours 1 B at 1.39 Å, 2 Li at 1.92 Å, 1 Fe at 1.96 Å
O ×1 at 0.1068 0.5904 0.6938; neighbours 1 B at 1.37 Å, 2 Li at 1.94 Å, 1 Fe at 2.05 Å
O ×1 at 0.6623 0.9531 0.3512; neighbours 1 B at 1.35 Å, 2 Fe at 1.98–2.10 Å
O ×1 at 0.1688 0.9376 0.3635; neighbours 1 B at 1.37 Å, 1 Li at 1.94 Å, 2 Fe at 2.02–2.15 Å
O ×1 at 0.5182 0.9054 0.0343; neighbours 1 B at 1.38 Å, 1 Li at 2.01 Å, 2 Fe at 2.01–2.16 Å
O ×1 at 0.0206 0.9176 0.0554; neighbours 1 B at 1.36 Å, 1 Li at 1.97 Å, 2 Fe at 2.10–2.16 Å
O ×1 at 0.9388 0.9948 0.7658; neighbours 1 B at 1.36 Å, 2 Fe at 1.97–2.19 Å
O ×1 at 0.4258 0.9849 0.7473; neighbours 1 B at 1.37 Å, 1 Li at 1.94 Å, 2 Fe at 2.09–2.24 Å
O ×1 at 0.4448 0.2947 0.3873; neighbours 1 B at 1.38 Å, 2 Li at 1.93–1.95 Å, 1 Fe at 2.03 Å
O ×1 at 0.9463 0.2954 0.3953; neighbours 1 B at 1.37 Å, 2 Li at 1.92–1.94 Å, 1 Fe at 2.09 Å
O ×1 at 0.5343 0.2907 0.0348; neighbours 1 B at 1.40 Å, 2 Fe at 2.00–2.18 Å, 1 Li at 2.04 Å
O ×1 at 0.0045 0.2969 0.0426; neighbours 1 B at 1.39 Å, 1 Li at 1.98 Å, 2 Fe at 2.01–2.17 Å
O ×1 at 0.3127 0.2553 0.7276; neighbours 1 B at 1.38 Å, 1 Li at 1.93 Å, 2 Fe at 2.04–2.25 Å
O ×1 at 0.8141 0.2544 0.7283; neighbours 1 B at 1.38 Å, 1 Li at 1.92 Å, 2 Fe at 2.05–2.19 Å
Volume 342.9 Å³ per formula unit, formation energy -2.211 eV/atom

### LuUTc2
Space group Fm-3m (No. 225), 16 atoms in the conventional cell
Cell: a = 6.689 Å
Lu ×4 at 0.0000 0.5000 0.5000; neighbours 8 Tc at 2.90 Å, 6 U at 3.34 Å
U ×4 at 0.5000 0.0000 0.0000; neighbours 8 Tc at 2.90 Å, 6 Lu at 3.34 Å, 12 U at 4.73 Å
Tc ×8 at 0.7500 0.2500 0.2500; neighbours 4 Lu at 2.90 Å, 4 U at 2.90 Å, 6 Tc at 3.34 Å
Volume 74.8 Å³ per formula unit, formation energy -0.115 eV/atom

### ErPO4
Space group I4_1/amd (No. 141), 24 atoms in the conventional cell, origin choice 2
Cell: a = 6.845 Å, c = 5.983 Å
Er ×4 at 0.0000 0.2500 0.8750; neighbours 8 O at 2.29–2.36 Å
P ×4 at 0.5000 0.2500 0.1250; neighbours 4 O at 1.54 Å
O ×16 at 0.5000 0.5747 0.7146; neighbours 1 P at 1.54 Å, 2 Er at 2.29–2.36 Å
Volume 70.1 Å³ per formula unit, formation energy -3.416 eV/atom

### Cu2Fe2Ge4O13
Space group P2_1/m (No. 11), 42 atoms in the conventional cell
Cell: a = 4.856 Å, b = 8.472 Å, c = 12.069 Å, β = 96.11 °
Fe ×4 at 0.9527 0.0619 0.6238; neighbours 6 O at 1.96–2.08 Å
Cu ×4 at 0.9572 0.9970 0.8741; neighbours 4 O at 1.93–1.99 Å
Ge ×2 at 0.6058 0.7500 0.5126; neighbours 4 O at 1.73–1.75 Å
Ge ×2 at 0.4062 0.7500 0.9950; neighbours 4 O at 1.73 Å
Ge ×2 at 0.3387 0.7500 0.7477; neighbours 4 O at 1.70–1.77 Å
Ge ×2 at 0.4938 0.7500 0.2397; neighbours 4 O at 1.74–1.77 Å
O ×4 at 0.7966 0.4181 0.0028; neighbours 1 Ge at 1.73 Å, 2 Cu at 1.93–1.95 Å
O ×2 at 0.2799 0.7500 0.4364; neighbours 1 Ge at 1.74 Å, 2 Fe at 2.04 Å
O ×4 at 0.8650 0.4204 0.2574; neighbours 1 Ge at 1.75 Å, 1 Cu at 1.99 Å, 1 Fe at 2.00 Å
O ×4 at 0.2096 0.4259 0.4972; neighbours 1 Ge at 1.75 Å, 2 Fe at 1.96–2.08 Å
O ×2 at 0.5669 0.7500 0.8725; neighbours 2 Ge at 1.74–1.77 Å
O ×2 at 0.2052 0.2500 0.6683; neighbours 1 Ge at 1.74 Å, 2 Fe at 2.05 Å
O ×2 at 0.4237 0.2500 0.3458; neighbours 2 Ge at 1.70–1.73 Å
O ×2 at 0.3536 0.2500 0.8870; neighbours 2 Ge at 1.74–1.77 Å
O ×4 at 0.7148 0.0834 0.7519; neighbours 1 Ge at 1.75 Å, 1 Cu at 1.93 Å, 1 Fe at 2.03 Å
Volume 246.9 Å³ per formula unit, formation energy -1.687 eV/atom

### ReC5BrO5
Space group Pnma (No. 62), 48 atoms in the conventional cell
Cell: a = 11.601 Å, b = 11.350 Å, c = 6.053 Å
Re ×4 at 0.1222 0.7500 0.9447; neighbours 5 C at 1.93–2.02 Å, 1 Br at 2.61 Å
C ×8 at 0.9744 0.1227 0.1942; neighbours 1 O at 1.14 Å, 1 Re at 2.01 Å
C ×8 at 0.7744 0.1246 0.9262; neighbours 1 O at 1.13 Å, 1 Re at 2.02 Å
C ×4 at 0.9740 0.2500 0.7960; neighbours 1 O at 1.15 Å, 1 Re at 1.93 Å
Br ×4 at 0.2457 0.2500 0.0947; neighbours 1 Re at 2.61 Å
O ×8 at 0.9730 0.9522 0.7327; neighbours 1 C at 1.14 Å
O ×8 at 0.7163 0.4463 0.8556; neighbours 1 C at 1.13 Å
O ×4 at 0.4679 0.7500 0.1421; neighbours 1 C at 1.15 Å
Volume 199.2 Å³ per formula unit, formation energy -0.826 eV/atom

### Zn3H8P2O12
Space group P2_1/c (No. 14), 100 atoms in the conventional cell
Cell: a = 4.995 Å, b = 10.302 Å, c = 18.908 Å, β = 102.14 °
Zn ×4 at 0.7655 0.1409 0.4904; neighbours 4 O at 1.89–1.99 Å
Zn ×4 at 0.7234 0.8609 0.0054; neighbours 4 O at 1.91–2.00 Å
Zn ×4 at 0.6751 0.2306 0.7431; neighbours 6 O at 2.03–2.25 Å
P ×4 at 0.3270 0.1145 0.5903; neighbours 4 O at 1.51–1.58 Å
P ×4 at 0.3287 0.9066 0.1008; neighbours 4 O at 1.51–1.57 Å
H ×4 at 0.0375 0.0373 0.7757; neighbours 1 O at 0.97 Å
H ×4 at 0.8905 0.8873 0.2893; neighbours 1 O at 0.98 Å
H ×4 at 0.3044 0.3784 0.7865; neighbours 1 O at 0.97 Å
H ×4 at 0.4472 0.4671 0.7368; neighbours 1 O at 0.97 Å
H ×4 at 0.7212 0.3893 0.6327; neighbours 1 O at 0.98 Å
H ×4 at 0.0460 0.6147 0.1468; neighbours 1 O at 0.98 Å
H ×4 at 0.9989 0.3121 0.6548; neighbours 1 O at 0.97 Å
H ×4 at 0.9163 0.7529 0.1417; neighbours 1 O at 0.97 Å
O ×4 at 0.1363 0.2058 0.5345; neighbours 1 P at 1.58 Å, 2 Zn at 1.96–1.98 Å
O ×4 at 0.4319 0.7981 0.0548; neighbours 1 P at 1.57 Å, 2 Zn at 1.99 Å
O ×4 at 0.8133 0.0188 0.4177; neighbours 1 P at 1.53 Å, 1 Zn at 1.91 Å
O ×4 at 0.5600 0.9655 0.9241; neighbours 1 P at 1.54 Å, 1 Zn at 1.91 Å
O ×4 at 0.6064 0.1094 0.5713; neighbours 1 P at 1.51 Å, 1 Zn at 1.89 Å
O ×4 at 0.0158 0.9053 0.0846; neighbours 1 P at 1.53 Å, 1 Zn at 1.91 Å
O ×4 at 0.3434 0.1697 0.6658; neighbours 1 P at 1.52 Å, 1 Zn at 2.06 Å
O ×4 at 0.4441 0.8875 0.1807; neighbours 1 P at 1.51 Å, 1 Zn at 2.07 Å
O ×4 at 0.9574 0.0885 0.7337; neighbours 2 H at 0.97–0.98 Å, 1 Zn at 2.07 Å
O ×4 at 0.4669 0.3888 0.7662; neighbours 2 H at 0.97 Å, 1 Zn at 2.03 Å
O ×4 at 0.8537 0.3532 0.6735; neighbours 2 H at 0.97 Å, 1 Zn at 2.15 Å
O ×4 at 0.9790 0.6826 0.1750; neighbours 2 H at 0.97 Å, 1 Zn at 2.25 Å
Volume 237.8 Å³ per formula unit, formation energy -1.746 eV/atom

### Mo3WTe2Se4S2
Space group P3m1 (No. 156), 12 atoms in the conventional cell
Cell: a = 3.298 Å, c = 35.219 Å
Te ×1 at 0.3333 0.6667 0.3401; neighbours 3 Mo at 2.68 Å, 6 Te at 3.30 Å
Te ×1 at 0.3333 0.6667 0.2329; neighbours 3 Mo at 2.68 Å, 6 Te at 3.30 Å
Mo ×1 at 0.3333 0.6667 0.0931; neighbours 6 Se at 2.52 Å
Mo ×1 at 0.3333 0.6667 0.4733; neighbours 6 S at 2.43 Å
Mo ×1 at 0.6667 0.3333 0.2865; neighbours 6 Te at 2.68 Å, 6 Mo at 3.30 Å
W ×1 at 0.6667 0.3333 0.6500; neighbours 6 Se at 2.53 Å
Se ×1 at 0.3333 0.6667 0.6972; neighbours 3 W at 2.53 Å
Se ×1 at 0.6667 0.3333 0.0460; neighbours 3 Mo at 2.52 Å
Se ×1 at 0.6667 0.3333 0.1402; neighbours 3 Mo at 2.53 Å
Se ×1 at 0.3333 0.6667 0.6028; neighbours 3 W at 2.53 Å
S ×1 at 0.6667 0.3333 0.4302; neighbours 3 Mo at 2.43 Å
S ×1 at 0.6667 0.3333 0.5163; neighbours 3 Mo at 2.43 Å
Volume 331.8 Å³ per formula unit, formation energy -0.613 eV/atom